## Relaxed crystal structures (calculated, ±5 kJ/mol per atom)

Mg5Si9
Space group P1 (No. 1), 28 atoms in the conventional cell
Cell: a = 6.732 Å, b = 7.405 Å, c = 11.959 Å, α = 84.24 °, β = 82.63 °, γ = 64.01 °
Mg ×1 at 0.5187 0.0238 0.2920
Mg ×1 at 0.8987 0.8951 0.5535
Mg ×1 at 0.1854 0.3512 0.4782
Mg ×1 at 0.7256 0.5769 0.6765
Mg ×1 at 0.7064 0.3368 0.4561
Mg ×1 at 0.4036 0.8214 0.5128
Mg ×1 at 0.5889 0.9181 0.8954
Mg ×1 at 0.3360 0.8101 0.1140
Mg ×1 at 0.1371 0.3079 0.8367
Mg ×1 at 0.9126 0.5880 0.0362
Si ×1 at 0.2599 0.7686 0.8513
Si ×1 at 0.4905 0.3537 0.0979
Si ×1 at 0.9913 0.1762 0.6635
Si ×1 at 0.0647 0.7791 0.3013
Si ×1 at 0.0566 0.6677 0.7435
Si ×1 at 0.0004 0.2518 0.2057
Si ×1 at 0.5913 0.1682 0.6903
Si ×1 at 0.6998 0.5813 0.2493
Si ×1 at 0.7595 0.2179 0.8421
Si ×1 at 0.1049 0.0501 0.3778
Si ×1 at 0.8286 0.0679 0.1508
Si ×1 at 0.9349 0.9410 0.9718
Si ×1 at 0.3675 0.9770 0.7081
Si ×1 at 0.4063 0.4729 0.2831
Si ×1 at 0.2685 0.2094 0.0487
Si ×1 at 0.5825 0.5308 0.9378
Si ×1 at 0.8140 0.6690 0.4106
Si ×1 at 0.3655 0.4882 0.6154
Volume 265.4 Å³ per formula unit, formation energy 184 kJ/mol

---

MgPdZn2
Space group I-4m2 (No. 119), 8 atoms in the conventional cell
Cell: a = 3.852 Å, c = 8.059 Å
Mg ×2 at 0.0000 0.0000 0.0000
Zn ×2 at 0.5000 0.5000 0.0000
Zn ×2 at 0.5000 0.0000 0.2500
Pd ×2 at 0.0000 0.5000 0.2500
Volume 59.8 Å³ per formula unit, formation energy -159 kJ/mol
Same arrangement of atoms: RhAuCd2, CuAu2Ga, MnPdAu2, Li2PtAu

---

Er2Ge2O7
Space group P4_12_12 (No. 92), 44 atoms in the conventional cell
Cell: a = 6.762 Å, c = 12.302 Å
Er ×8 at 0.6469 0.1250 0.3644
Ge ×8 at 0.8475 0.0998 0.8807
O ×8 at 0.8577 0.3167 0.9555
O ×8 at 0.6614 0.9365 0.9287
O ×4 at 0.8036 0.1964 0.7500
O ×8 at 0.0776 0.9679 0.6231
Volume 140.6 Å³ per formula unit, formation energy -3167 kJ/mol
Same arrangement of atoms: Dy2Ge2O7, Lu2Si2O7, Tb2Ge2O7, Lu2Ge2O7

---

Na4Sn2C4SO16
Space group P1 (No. 1), 54 atoms in the conventional cell
Cell: a = 9.536 Å, b = 9.553 Å, c = 9.955 Å, α = 62.81 °, β = 88.93 °, γ = 61.31 °
Na ×1 at 0.0943 0.8826 0.6794
Na ×1 at 0.0761 0.2680 0.8060
Na ×1 at 0.0267 0.4491 0.3792
Na ×1 at 0.4358 0.3389 0.5751
Na ×1 at 0.8673 0.0683 0.9746
Na ×1 at 0.5291 0.6380 0.3911
Na ×1 at 0.9089 0.7296 0.5762
Na ×1 at 0.9126 0.1528 0.2883
Sn ×1 at 0.5064 0.0058 0.0025
Sn ×1 at 0.4913 0.4830 0.0086
Sn ×1 at 0.4963 0.9541 0.5387
Sn ×1 at 0.0201 0.4943 0.0126
C ×1 at 0.3003 0.4200 0.8194
C ×1 at 0.3394 0.9022 0.8276
C ×1 at 0.7228 0.5212 0.8130
C ×1 at 0.7174 0.9465 0.7783
C ×1 at 0.2610 0.0880 0.1951
C ×1 at 0.2985 0.4123 0.2544
C ×1 at 0.6692 0.0615 0.2176
C ×1 at 0.7021 0.5886 0.1365
S ×1 at 0.1173 0.7693 0.3639
S ×1 at 0.8576 0.2743 0.5950
O ×1 at 0.1709 0.4677 0.7401
O ×1 at 0.3460 0.7598 0.9420
O ×1 at 0.2982 0.5177 0.8799
O ×1 at 0.3440 0.0218 0.8535
O ×1 at 0.4423 0.2740 0.8445
O ×1 at 0.0909 0.8383 0.4746
O ×1 at 0.0273 0.6740 0.3891
O ×1 at 0.3168 0.9361 0.6888
O ×1 at 0.5720 0.5506 0.8154
O ×1 at 0.7114 0.9391 0.9155
O ×1 at 0.0498 0.9308 0.2039
O ×1 at 0.2943 0.6382 0.3934
O ×1 at 0.3114 0.3074 0.3955
O ×1 at 0.1313 0.2134 0.2074
O ×1 at 0.5760 0.0262 0.6854
O ×1 at 0.8484 0.3640 0.8993
O ×1 at 0.1591 0.5272 0.1519
O ×1 at 0.3555 0.9310 0.3044
O ×1 at 0.7286 0.6637 0.7189
O ×1 at 0.8524 0.8787 0.7486
O ×1 at 0.6839 0.3286 0.5856
O ×1 at 0.9636 0.1202 0.7542
O ×1 at 0.4327 0.4025 0.2145
O ×1 at 0.2883 0.1455 0.0529
O ×1 at 0.7182 0.0244 0.3498
O ×1 at 0.9203 0.2135 0.4833
O ×1 at 0.8709 0.4355 0.5586
O ×1 at 0.5759 0.7285 0.1356
O ×1 at 0.6376 0.9536 0.1955
O ×1 at 0.6834 0.4716 0.1210
O ×1 at 0.6533 0.2062 0.0899
O ×1 at 0.8450 0.5618 0.1574
Volume 341.9 Å³ per formula unit, formation energy -4553 kJ/mol

---

Th3N4
Space group R-3m (No. 166), 21 atoms in the conventional cell
Cell: a = 3.855 Å, c = 27.310 Å
Th ×3 at 0.0000 0.0000 0.0000
Th ×6 at 0.3333 0.6667 0.8886
N ×6 at 0.3333 0.6667 0.7991
N ×6 at 0.6667 0.3333 0.7105
Volume 117.2 Å³ per formula unit
Same arrangement of atoms: Hf3N4, Zr3N4, Cu4Se3

---

BaTi4O7
Space group P1 (No. 1), 24 atoms in the conventional cell
Cell: a = 5.556 Å, b = 6.193 Å, c = 11.223 Å, α = 86.44 °, β = 81.84 °, γ = 63.41 °
Ba ×1 at 0.3530 0.2670 0.5181
Ba ×1 at 0.6168 0.7326 0.0184
Ti ×1 at 0.2008 0.7319 0.8172
Ti ×1 at 0.8303 0.7712 0.3296
Ti ×1 at 0.4362 0.6090 0.2972
Ti ×1 at 0.5973 0.2288 0.8302
Ti ×1 at 0.0416 0.3906 0.7961
Ti ×1 at 0.9359 0.2682 0.3169
Ti ×1 at 0.0039 0.8852 0.5661
Ti ×1 at 0.8867 0.1154 0.0659
O ×1 at 0.1065 0.8154 0.9833
O ×1 at 0.7522 0.8369 0.4942
O ×1 at 0.2987 0.7120 0.4649
O ×1 at 0.5856 0.1632 0.9948
O ×1 at 0.0070 0.2878 0.9637
O ×1 at 0.9258 0.1841 0.4830
O ×1 at 0.0060 0.9517 0.2309
O ×1 at 0.9548 0.0491 0.7315
O ×1 at 0.4005 0.1229 0.7551
O ×1 at 0.7015 0.3894 0.1788
O ×1 at 0.1424 0.4628 0.3108
O ×1 at 0.0890 0.6107 0.6786
O ×1 at 0.5261 0.8770 0.2557
O ×1 at 0.6014 0.5372 0.8108
Volume 170.9 Å³ per formula unit, formation energy -3345 kJ/mol

* * *

## Crystal structures of Mg4Si7 (±1.7 kcal/mol)

a) P1, 201.6 Å³ per formula unit, energy above the lowest 13.8 kcal/mol
   Mg: 4 to 11 Si at 2.60–3.14 Å, 1 to 6 Mg at 3.05–3.49 Å
   Si: 2 to 4 Si at 2.34–2.64 Å, 2 to 6 Mg at 2.60–3.14 Å

b) P1, 205.9 Å³ per formula unit, energy above the lowest 6.6 kcal/mol
   Mg: 4 to 9 Si at 2.65–3.10 Å, 0 to 4 Mg at 3.06–3.39 Å
   Si: 1 to 4 Si at 2.34–2.50 Å, 1 to 6 Mg at 2.65–3.10 Å

c) Cm, 212.0 Å³ per formula unit, energy above the lowest 0.0 kcal/mol
   Mg: 3 to 10 Si at 2.51–3.14 Å, 1 to 6 Mg at 3.00–3.47 Å
   Si: 1 to 4 Si at 2.32–2.45 Å, 1 to 7 Mg at 2.51–3.14 Å

d) Cm, 195.0 Å³ per formula unit, energy above the lowest 7.1 kcal/mol
   Mg: 3 to 10 Si at 2.60–3.08 Å, 2 to 8 Mg at 2.99–3.50 Å
   Si: 2 to 4 Si at 2.37–2.55 Å, 2 to 7 Mg at 2.60–3.08 Å

e) Pm, 198.5 Å³ per formula unit, energy above the lowest 4.6 kcal/mol
   Mg: 4 to 10 Si at 2.61–3.10 Å, 2 to 8 Mg at 3.06–3.46 Å
   Si: 2 to 4 Si at 2.34–2.62 Å, 2 to 7 Mg at 2.61–3.10 Å

f) P1, 195.5 Å³ per formula unit, energy above the lowest 2.3 kcal/mol
   Mg: 4 to 10 Si at 2.64–3.14 Å, 0 to 8 Mg at 3.13–3.52 Å
   Si: 2 to 4 Si at 2.34–2.66 Å, 1 to 7 Mg at 2.64–3.14 Å

* * *

## Mg6ESi in Amm2 (No. 38): E = Cr, Mo and W (±0.05 eV/atom)

{"compound": "Mg6CrSi", "a (Å)": "4.832", "b (Å)": "6.169", "c (Å)": "10.581", "formation energy (eV/atom)": "0.142"}
{"compound": "Mg6MoSi", "a (Å)": "4.779", "b (Å)": "6.033", "c (Å)": "10.496", "formation energy (eV/atom)": "0.188"}
{"compound": "Mg6WSi", "a (Å)": "4.797", "b (Å)": "5.990", "c (Å)": "10.484", "formation energy (eV/atom)": "0.271"}

* * *

## Crystal structures of Mg2SiO4 (±1.1 kcal/mol)

a) Imma, 66.4 Å³ per formula unit, relative energy 6.0 kcal/mol; a = 5.676 Å, b = 11.391 Å, c = 8.212 Å
   Mg (0.500, 0.000, 0.000): 6 O at 2.04–2.10 Å
   Mg (0.500, 0.750, 0.029): 6 O at 2.02–2.08 Å
   Mg (0.750, 0.872, 0.750): 6 O at 2.01–2.11 Å
   Si (0.000, 0.380, 0.883): 4 O at 1.63–1.70 Å
   O (0.239, 0.623, 0.007): 1 Si at 1.63 Å, 3 Mg at 2.04–2.11 Å
   O (0.000, 0.010, 0.755): 1 Si at 1.64 Å, 3 Mg at 2.10 Å
   O (0.500, 0.750, 0.782): 5 Mg at 2.01–2.02 Å
   O (0.000, 0.250, 0.782): 2 Si at 1.70 Å, 1 Mg at 2.08 Å

b) Pbam, 60.7 Å³ per formula unit, relative energy 27.0 kcal/mol; a = 4.969 Å, b = 8.736 Å, c = 2.795 Å
   Mg (0.436, 0.316, 0.000): 7 O at 2.03–2.45 Å
   Si (0.500, 0.000, 0.500): 6 O at 1.74–1.84 Å
   O (0.139, 0.317, 0.500): 1 Si at 1.74 Å, 4 Mg at 2.03–2.08 Å
   O (0.275, 0.050, 0.000): 2 Si at 1.84 Å, 3 Mg at 2.05–2.45 Å

c) Fd-3m, 64.7 Å³ per formula unit, relative energy 8.7 kcal/mol; a = 8.027 Å; origin choice 2
   Mg (0.750, 0.750, 0.500): 6 O at 2.05 Å
   Si (0.125, 0.625, 0.625): 4 O at 1.66 Å
   O (0.494, 0.994, 0.256): 1 Si at 1.66 Å, 3 Mg at 2.05 Å

d) Cmc2_1, 59.8 Å³ per formula unit, relative energy 33.1 kcal/mol; a = 2.751 Å, b = 9.335 Å, c = 9.319 Å
   Mg (0.500, 0.139, 0.146): 6 O at 1.99–2.08 Å
   Mg (0.000, 0.109, 0.815): 8 O at 2.00–2.55 Å
   Si (0.500, 0.127, 0.501): 6 O at 1.70–1.87 Å
   O (0.500, 0.494, 0.062): 2 Si at 1.87 Å, 4 Mg at 2.08–2.55 Å
   O (0.500, 0.252, 0.954): 2 Si at 1.83 Å, 3 Mg at 2.08–2.31 Å
   O (0.000, 0.294, 0.173): 1 Si at 1.77 Å, 4 Mg at 2.02–2.11 Å
   O (0.500, 0.045, 0.337): 1 Si at 1.70 Å, 3 Mg at 1.99–2.00 Å

e) Imma, 66.4 Å³ per formula unit, relative energy 25.8 kcal/mol; a = 5.612 Å, b = 5.743 Å, c = 8.237 Å
   Mg (0.500, 0.250, 0.610): 4 O at 1.91–2.01 Å
   Mg (0.500, 0.500, 0.000): 6 O at 2.00–2.07 Å
   Si (0.750, 0.750, 0.750): 6 O at 1.73–1.87 Å
   O (0.500, 0.536, 0.750): 2 Si at 1.87 Å, 2 Mg at 2.01–2.07 Å
   O (0.260, 0.750, 0.960): 1 Si at 1.73 Å, 3 Mg at 1.91–2.00 Å

f) I4/mmm, 62.8 Å³ per formula unit, relative energy 63.1 kcal/mol; a = 3.441 Å, c = 10.601 Å
   Mg (0.000, 0.000, 0.650): 9 O at 1.94–2.44 Å
   Si (0.000, 0.000, 0.000): 6 O at 1.72–1.77 Å
   O (0.000, 0.000, 0.833): 1 Si at 1.77 Å, 5 Mg at 1.94–2.44 Å
   O (0.000, 0.500, 0.000): 2 Si at 1.72 Å, 4 Mg at 2.34 Å

g) P-3m1, 72.1 Å³ per formula unit, relative energy 10.9 kcal/mol; a = 5.914 Å, c = 4.759 Å
   Mg (0.500, 0.000, 0.500): 6 O at 2.04–2.08 Å
   Mg (0.000, 0.000, 0.000): 6 O at 2.20 Å
   Si (0.333, 0.667, 0.927): 4 O at 1.61–1.65 Å
   O (0.333, 0.667, 0.266): 1 Si at 1.61 Å, 3 Mg at 2.04 Å
   O (0.812, 0.188, 0.223): 1 Si at 1.65 Å, 3 Mg at 2.08–2.20 Å

h) Pnma, 71.4 Å³ per formula unit, relative energy 0.0 kcal/mol; a = 10.144 Å, b = 5.950 Å, c = 4.734 Å
   Mg (0.500, 0.000, 0.500): 6 O at 2.06–2.12 Å
   Mg (0.777, 0.750, 0.509): 6 O at 2.04–2.20 Å
   Si (0.094, 0.750, 0.426): 4 O at 1.61–1.65 Å
   O (0.337, 0.468, 0.776): 1 Si at 1.63 Å, 3 Mg at 2.06–2.20 Å
   O (0.947, 0.750, 0.278): 1 Si at 1.65 Å, 3 Mg at 2.04–2.06 Å
   O (0.092, 0.750, 0.766): 1 Si at 1.61 Å, 3 Mg at 2.07–2.16 Å

* * *

## Crystal structures of Mg7Si8O24 (±7 meV/atom)

1) Pnma, 434.8 Å³ per formula unit, energy above the lowest 0 meV/atom
   Mg: 5 to 6 O at 1.96–2.24 Å
   Si: 4 O at 1.58–1.67 Å
   O: 0 to 2 Si at 1.58–1.67 Å, 0 to 3 Mg at 1.96–2.24 Å, 0 to 1 O at 1.58 Å

2) C2/m, 441.9 Å³ per formula unit, energy above the lowest 6 meV/atom
   Mg: 4 to 6 O at 1.96–2.26 Å
   Si: 4 O at 1.59–1.64 Å
   O: 0 to 2 Si at 1.59–1.64 Å, 0 to 1 O at 1.58 Å, 0 to 3 Mg at 1.96–2.26 Å

* * *

## Relaxed crystal structure (±5 kJ/mol per atom)

Mg3Si4
Space group Pm (No. 6), 14 atoms in the conventional cell
Cell: a = 6.130 Å, b = 3.814 Å, c = 11.760 Å, β = 103.73 °
Mg ×1; neighbours 8 Si at 2.78–2.86 Å, 4 Mg at 3.08–3.42 Å
Mg ×1; neighbours 6 Si at 2.73–2.98 Å, 3 Mg at 3.11–3.44 Å
Mg ×1; neighbours 6 Si at 2.70–3.01 Å, 4 Mg at 3.08–3.44 Å
Mg ×1; neighbours 7 Si at 2.78–3.09 Å, 4 Mg at 3.44 Å
Mg ×1; neighbours 8 Si at 2.74–2.84 Å, 3 Mg at 3.11–3.44 Å
Mg ×1; neighbours 6 Si at 2.68–3.06 Å, 4 Mg at 3.14–3.44 Å
Si ×1; neighbours 3 Si at 2.43 Å, 5 Mg at 2.84–2.96 Å
Si ×1; neighbours 3 Si at 2.37–2.44 Å, 4 Mg at 2.70–2.98 Å
Si ×1; neighbours 2 Si at 2.42 Å, 6 Mg at 2.68–2.78 Å
Si ×1; neighbours 2 Si at 2.42–2.45 Å, 6 Mg at 2.79–3.06 Å
Si ×1; neighbours 3 Si at 2.44 Å, 5 Mg at 2.86–3.00 Å
Si ×1; neighbours 2 Si at 2.40–2.42 Å, 6 Mg at 2.74–2.82 Å
Si ×1; neighbours 2 Si at 2.40–2.43 Å, 5 Mg at 2.73–3.09 Å
Si ×1; neighbours 3 Si at 2.37–2.44 Å, 4 Mg at 2.77–3.01 Å
Volume 133.6 Å³ per formula unit, formation energy 67 kJ/mol

* * *

## Relaxed crystal structure (±0.05 eV/atom)

Mg2Si3
Space group P1 (No. 1), 20 atoms in the conventional cell
Cell: a = 3.615 Å, b = 5.894 Å, c = 19.061 Å, α = 91.06 °, β = 93.57 °, γ = 104.37 °
Mg ×1 at 0.0341 0.6132 0.8628; neighbours 4 Si at 2.67–2.80 Å, 2 Mg at 2.96–3.20 Å
Mg ×1 at 0.9128 0.1937 0.2284; neighbours 6 Si at 2.66–2.99 Å, 3 Mg at 3.08–3.36 Å
Mg ×1 at 0.3207 0.1210 0.9383; neighbours 5 Si at 2.72–3.11 Å, 3 Mg at 3.09–3.20 Å
Mg ×1 at 0.8189 0.0550 0.0705; neighbours 6 Si at 2.69–3.00 Å, 3 Mg at 3.08–3.17 Å
Mg ×1 at 0.1711 0.7486 0.2935; neighbours 4 Si at 2.63–2.83 Å, 3 Mg at 3.24–3.36 Å
Mg ×1 at 0.1214 0.4495 0.7185; neighbours 5 Si at 2.65–3.04 Å, 2 Mg at 2.96–3.14 Å
Mg ×1 at 0.5932 0.7065 0.4497; neighbours 6 Si at 2.72–3.01 Å, 1 Mg at 3.30 Å
Mg ×1 at 0.0689 0.2612 0.5618; neighbours 7 Si at 2.77–2.99 Å, 1 Mg at 3.14 Å
Si ×1 at 0.6297 0.7396 0.9620; neighbours 1 Si at 2.38 Å, 5 Mg at 2.67–2.98 Å
Si ×1 at 0.5048 0.4495 0.0488; neighbours 3 Si at 2.37 Å, 3 Mg at 2.77–3.00 Å
Si ×1 at 0.8839 0.1569 0.8197; neighbours 2 Si at 2.34–2.36 Å, 4 Mg at 2.65–3.11 Å
Si ×1 at 0.0560 0.5064 0.1284; neighbours 3 Si at 2.32–2.38 Å, 2 Mg at 2.66–2.77 Å
Si ×1 at 0.9451 0.0963 0.3679; neighbours 4 Si at 2.41–2.62 Å, 3 Mg at 2.73–2.87 Å
Si ×1 at 0.5448 0.0233 0.6521; neighbours 3 Si at 2.38–2.45 Å, 3 Mg at 2.77–3.04 Å
Si ×1 at 0.5125 0.2031 0.4469; neighbours 3 Si at 2.41–2.43 Å, 4 Mg at 2.84–3.01 Å
Si ×1 at 0.1431 0.7770 0.5576; neighbours 3 Si at 2.35–2.45 Å, 4 Mg at 2.72–2.99 Å
Si ×1 at 0.5499 0.4025 0.3360; neighbours 3 Si at 2.43–2.62 Å, 5 Mg at 2.76–2.99 Å
Si ×1 at 0.6227 0.6411 0.6265; neighbours 3 Si at 2.35–2.41 Å, 3 Mg at 2.66–2.88 Å
Si ×1 at 0.2906 0.9584 0.7657; neighbours 3 Si at 2.34–2.40 Å, 2 Mg at 2.80–3.02 Å
Si ×1 at 0.2756 0.8971 0.1650; neighbours 1 Si at 2.32 Å, 5 Mg at 2.63–2.75 Å
Volume 98.1 Å³ per formula unit, formation energy 0.161 eV/atom

* * *

## Crystal structures of Mg3Si4 (±7 meV/atom)

1) P1, 134.5 Å³ per formula unit, relative energy 0 meV/atom
   Mg: 4 to 6 Si at 2.63–3.00 Å, 3 to 5 Mg at 3.07–3.50 Å
   Si: 2 to 4 Si at 2.37–2.47 Å, 2 to 6 Mg at 2.63–3.00 Å

2) P1, 132.1 Å³ per formula unit, relative energy 41 meV/atom
   Mg: 5 to 7 Si at 2.66–3.10 Å, 3 to 6 Mg at 3.03–3.47 Å
   Si: 1 to 3 Si at 2.36–2.45 Å, 3 to 6 Mg at 2.66–3.10 Å

3) Cm, 137.7 Å³ per formula unit, relative energy 18 meV/atom
   Mg: 3 to 8 Si at 2.60–3.11 Å, 4 to 7 Mg at 3.04–3.46 Å
   Si: 1 to 4 Si at 2.33–2.44 Å, 1 to 6 Mg at 2.60–3.11 Å

4) Pm, 126.7 Å³ per formula unit, relative energy 39 meV/atom
   Mg: 4 to 9 Si at 2.65–3.13 Å, 4 to 8 Mg at 3.12–3.50 Å
   Si: 1 to 4 Si at 2.31–2.64 Å, 4 to 8 Mg at 2.65–3.13 Å